TRhIn5 (P4/mmm), T = La, Pr, Sm, Tb, Dy, Ho and Er (computed, from a machine-learned potential, ±0.05 eV per atom)

compound: LaRhIn5, PrRhIn5, SmRhIn5, TbRhIn5, DyRhIn5, HoRhIn5, ErRhIn5
a (Å): 4.641, 4.604, 4.582, 4.566, 4.560, 4.556, 4.551
c (Å): 7.545, 7.473, 7.419, 7.376, 7.368, 7.356, 7.343
volume per formula unit (Å³): 162.5, 158.4, 155.8, 153.7, 153.2, 152.7, 152.1
formation energy from the elements (eV per formula unit): -4.08, -4.16, -4.07, -3.89, -3.86, -3.84, -3.76

---

GRhSi (Pnma), G = Dy, Ho, Er and Lu

| compound | a (Å) | b (Å) | c (Å) | volume per formula unit (Å³) | G–Si distance (Å) | formation energy (eV per formula unit) |
| --- | --- | --- | --- | --- | --- | --- |
| DyRhSi | 6.867 | 4.204 | 7.312 | 52.8 | 2.94 | -3.19 |
| HoRhSi | 6.825 | 4.189 | 7.323 | 52.3 | 2.93 | -3.24 |
| ErRhSi | 6.787 | 4.172 | 7.329 | 51.9 | 2.91 | -3.28 |
| LuRhSi | 6.664 | 4.133 | 7.358 | 50.7 | 2.87 | -3.30 |